Relaxed crystal structures (computed, ±0.05 eV/atom)

TlHgN3O6
Space group R3 (No. 146), 33 atoms in the conventional cell
Cell: a = 7.652 Å, c = 9.182 Å
Tl ×3 at 0.3333 0.6667 0.6748; neighbours 6 O at 2.98–3.02 Å
Hg ×3 at 0.3333 0.6667 0.2011; neighbours 6 O at 2.46–2.60 Å
N ×9 at 0.4986 0.9431 0.0211; neighbours 2 O at 1.24 Å
O ×9 at 0.2178 0.9284 0.2485; neighbours 1 N at 1.24 Å, 1 Hg at 2.60 Å, 1 Tl at 2.98 Å
O ×9 at 0.5708 0.9032 0.3820; neighbours 1 N at 1.25 Å, 1 Hg at 2.46 Å, 1 Tl at 3.02 Å
Volume 155.2 Å³ per formula unit, formation energy −0.265 eV/atom

Mg6ZnHfO8
Space group P4/mmm (No. 123), 16 atoms in the conventional cell
Cell: a = 4.287 Å, c = 8.674 Å
Hf ×1 at 0.0000 0.0000 0.5000; neighbours 6 O at 2.14–2.23 Å
Mg ×1 at 0.5000 0.5000 0.0000; neighbours 6 O at 2.14–2.16 Å
Mg ×1 at 0.5000 0.5000 0.5000; neighbours 6 O at 2.14–2.17 Å
Mg ×4 at 0.5000 0.0000 0.7596; neighbours 6 O at 2.09–2.25 Å
Zn ×1 at 0.0000 0.0000 0.0000; neighbours 6 O at 2.11–2.14 Å
O ×2 at 0.0000 0.0000 0.7571; neighbours 1 Zn at 2.11 Å, 4 Mg at 2.14 Å, 1 Hf at 2.23 Å
O ×2 at 0.5000 0.5000 0.7504; neighbours 6 Mg at 2.14–2.17 Å
O ×2 at 0.5000 0.0000 0.0000; neighbours 4 Mg at 2.09–2.14 Å, 2 Zn at 2.14 Å
O ×2 at 0.5000 0.0000 0.5000; neighbours 4 Mg at 2.14–2.25 Å, 2 Hf at 2.14 Å
Volume 159.4 Å³ per formula unit, formation energy −2.656 eV/atom

PtC4N2Cl6
Space group P-1 (No. 2), 13 atoms in the conventional cell
Cell: a = 6.704 Å, b = 6.810 Å, c = 6.830 Å, α = 63.80 °, β = 86.65 °, γ = 64.23 °
Pt ×1 at 0.0000 0.0000 0.0000; neighbours 4 Cl at 2.29 Å
C ×2 at 0.2574 0.5322 0.8074; neighbours 1 N at 1.18 Å
C ×2 at 0.1279 0.4128 0.5509; neighbours 1 N at 1.38 Å, 1 C at 1.57 Å, 2 Cl at 1.74–1.85 Å
N ×2 at 0.1942 0.4732 0.6954; neighbours 2 C at 1.18–1.38 Å
Cl ×2 at 0.7077 0.5845 0.6562; neighbours 1 C at 1.74 Å
Cl ×2 at 0.8289 0.9081 0.3045; neighbours 1 C at 1.85 Å, 1 Pt at 2.29 Å
Cl ×2 at 0.2622 0.9973 0.2036; neighbours 1 Pt at 2.29 Å
Volume 248.5 Å³ per formula unit, formation energy 0.288 eV/atom

KFe6H12S4O29
Space group P2/m (No. 10), 52 atoms in the conventional cell
Cell: a = 7.025 Å, b = 7.222 Å, c = 10.112 Å, β = 92.66 °
K ×1 at 0.5000 0.0000 0.5000; neighbours 12 O at 2.79–2.92 Å
Fe ×1 at 0.5000 0.5000 0.0000; neighbours 6 O at 1.86–2.08 Å
Fe ×1 at 0.0000 0.0000 0.5000; neighbours 6 O at 1.97–2.06 Å
Fe ×4 at 0.7546 0.2509 0.7513; neighbours 6 O at 1.94–2.05 Å
H ×2 at 0.4742 0.0000 0.1883; neighbours 1 O at 0.97 Å
H ×2 at 0.9852 0.5000 0.7080; neighbours 1 O at 0.97 Å
H ×4 at 0.6776 0.7812 0.9971; neighbours 1 O at 0.98 Å
H ×4 at 0.1782 0.2984 0.4850; neighbours 1 O at 0.98 Å
S ×2 at 0.8809 0.0000 0.1906; neighbours 4 O at 1.46–1.48 Å
S ×2 at 0.3827 0.5000 0.6893; neighbours 4 O at 1.46–1.48 Å
O ×2 at 0.8258 0.0000 0.3303; neighbours 1 S at 1.48 Å, 1 Fe at 2.06 Å, 1 K at 2.92 Å
O ×2 at 0.3262 0.5000 0.8279; neighbours 1 S at 1.47 Å, 1 Fe at 2.08 Å
O ×4 at 0.9947 0.8330 0.1653; neighbours 1 S at 1.48 Å, 1 Fe at 2.01 Å
O ×4 at 0.4980 0.3329 0.6646; neighbours 1 S at 1.48 Å, 1 Fe at 2.05 Å, 1 K at 2.92 Å
O ×2 at 0.7094 0.0000 0.1030; neighbours 1 S at 1.46 Å
O ×2 at 0.2123 0.5000 0.6010; neighbours 1 S at 1.46 Å
O ×2 at 0.3524 0.0000 0.2306; neighbours 1 H at 0.97 Å, 2 Fe at 1.97 Å, 1 K at 2.87 Å
O ×2 at 0.8551 0.5000 0.7371; neighbours 1 H at 0.97 Å, 2 Fe at 1.94 Å
O ×4 at 0.6504 0.6846 0.9308; neighbours 1 H at 0.98 Å, 2 Fe at 1.86–2.04 Å
O ×4 at 0.1653 0.1907 0.4271; neighbours 1 H at 0.98 Å, 2 Fe at 1.96 Å, 1 K at 2.79 Å
O ×1 at 0.0000 0.5000 0.0000
Volume 512.5 Å³ per formula unit, formation energy −1.405 eV/atom

YGa6
Space group P4/nbm (No. 125), 14 atoms in the conventional cell, origin choice 2
Cell: a = 5.905 Å, c = 7.501 Å
Y ×2 at 0.7500 0.2500 0.0000; neighbours 16 Ga at 3.03–3.77 Å, 4 Y at 4.18 Å
Ga ×4 at 0.7500 0.7500 0.1616; neighbours 5 Ga at 2.43–2.60 Å, 4 Y at 3.19 Å
Ga ×8 at 0.4284 0.9284 0.3522; neighbours 4 Ga at 2.52–2.98 Å, 2 Y at 3.03–3.77 Å
Volume 130.8 Å³ per formula unit, formation energy −0.373 eV/atom

CuPb2S2Cl2
Space group Cm (No. 8), 14 atoms in the conventional cell
Cell: a = 19.012 Å, b = 3.967 Å, c = 4.524 Å, β = 103.09 °
Cu ×2 at 0.4645 0.5000 0.9566; neighbours 4 Cl at 2.26–2.42 Å, 1 S at 2.34 Å
Pb ×2 at 0.1593 0.5000 0.7485; neighbours 5 S at 2.72–3.46 Å, 2 Cl at 2.86–3.52 Å
Pb ×2 at 0.3350 0.0000 0.2872; neighbours 5 S at 2.66–3.19 Å, 2 Cl at 3.24 Å
S ×2 at 0.3382 0.5000 0.8432; neighbours 1 Cu at 2.34 Å, 5 Pb at 2.83–3.33 Å
S ×2 at 0.1914 0.0000 0.1675; neighbours 5 Pb at 2.66–3.46 Å
Cl ×2 at 0.0391 0.5000 0.0322; neighbours 2 Cu at 2.42 Å, 2 Pb at 2.86–3.52 Å
Cl ×2 at 0.4725 0.5000 0.4649; neighbours 2 Cu at 2.26 Å, 2 Pb at 3.24 Å
Volume 166.2 Å³ per formula unit, formation energy −0.556 eV/atom